Relaxed crystal structures (calculated, ±3 kJ/mol per atom)

CaPtF6
Space group R-3 (No. 148), 24 atoms in the conventional cell
Cell: a = 5.194 Å, c = 14.823 Å
Ca ×3 at 0.3333 0.6667 0.1667; neighbours 6 F at 2.26 Å
Pt ×3 at 0.0000 0.0000 0.0000; neighbours 6 F at 1.93 Å
F ×18 at 0.2987 0.3004 0.0766; neighbours 1 Pt at 1.93 Å, 1 Ca at 2.26 Å
Volume 115.4 Å³ per formula unit, formation energy -1918 kJ/mol
Same arrangement of atoms: MnSnF6, CaPdF6, LiBiF6, CdSnF6

---

RbCaZrF7
Space group Cmcm (No. 63), 40 atoms in the conventional cell
Cell: a = 6.862 Å, b = 11.074 Å, c = 8.498 Å
Rb ×4 at 0.0000 0.0000 0.5000; neighbours 10 F at 2.95–3.26 Å
Ca ×4 at 0.5000 0.1905 0.7500; neighbours 7 F at 2.24–2.33 Å
Zr ×4 at 0.5000 0.8045 0.7500; neighbours 7 F at 2.01–2.09 Å
F ×4 at 0.5000 0.9879 0.7500; neighbours 1 Zr at 2.03 Å, 1 Ca at 2.24 Å
F ×8 at 0.5000 0.7943 0.5134; neighbours 1 Zr at 2.01 Å, 1 Ca at 2.24 Å, 1 Rb at 3.26 Å
F ×8 at 0.1754 0.1499 0.7500; neighbours 1 Zr at 2.09 Å, 1 Ca at 2.27 Å, 2 Rb at 2.95 Å
F ×8 at 0.7926 0.8569 0.7500; neighbours 1 Zr at 2.09 Å, 1 Ca at 2.33 Å, 2 Rb at 3.01 Å
Volume 161.4 Å³ per formula unit, formation energy -3797 kJ/mol

---

CaRhF6
Space group P-1 (No. 2), 8 atoms in the conventional cell
Cell: a = 5.093 Å, b = 5.223 Å, c = 5.666 Å, α = 64.07 °, β = 63.87 °, γ = 60.97 °
Ca ×1 at 0.5000 0.5000 0.5000; neighbours 6 F at 2.24–2.27 Å
Rh ×1 at 0.0000 0.0000 0.0000; neighbours 6 F at 1.89–1.92 Å
F ×2 at 0.3694 0.7819 0.7726; neighbours 1 Rh at 1.89 Å, 1 Ca at 2.26 Å
F ×2 at 0.0795 0.3689 0.7693; neighbours 1 Rh at 1.92 Å, 1 Ca at 2.24 Å
F ×2 at 0.2264 0.9248 0.2269; neighbours 1 Rh at 1.89 Å, 1 Ca at 2.27 Å
Volume 113.4 Å³ per formula unit, formation energy -1943 kJ/mol